## SnF4 with fluorides of the alkali metals (computed, ±1.5 kcal/mol)

- Li: reaction 2 LiF + SnF4 -> Li2SnF6, energy per formula unit of product −26 kcal/mol
- Na: reaction 2 NaF + SnF4 -> Na2SnF6, energy per formula unit of product −36 kcal/mol
- K: reaction 2 KF + SnF4 -> K2SnF6, energy per formula unit of product −48 kcal/mol
- Rb: reaction 2 RbF + SnF4 -> Rb2SnF6, energy per formula unit of product −56 kcal/mol
- Cs: reaction 2 CsF + SnF4 -> Cs2SnF6, energy per formula unit of product −61 kcal/mol

---

## Crystal structures (±0.7 kcal/mol per atom)

### YF3
Space group Pm-3m (No. 221), 12 atoms in the conventional cell
Cell: a = 5.293 Å
Y ×3 at 0.0000 0.5000 0.5000; neighbours 10 F at 2.32–2.65 Å
F ×8 at 0.2427 0.7573 0.7573; neighbours 3 Y at 2.32 Å
F ×1 at 0.5000 0.5000 0.5000; neighbours 6 Y at 2.65 Å
Volume 49.4 Å³ per formula unit, formation energy -394 kcal/mol

### YF3
Space group P-3c1 (No. 165), 24 atoms in the conventional cell
Cell: a = 6.735 Å, c = 6.906 Å
Y ×6 at 0.6541 0.0000 0.7500; neighbours 11 F at 2.25–2.91 Å
F ×12 at 0.3069 0.9328 0.9211; neighbours 4 Y at 2.30–2.91 Å
F ×4 at 0.6667 0.3333 0.8175; neighbours 3 Y at 2.25 Å
F ×2 at 0.0000 0.0000 0.7500; neighbours 3 Y at 2.33 Å
Volume 45.2 Å³ per formula unit, formation energy -412 kcal/mol

### YbF2
Space group P4_2/mnm (No. 136), 6 atoms in the conventional cell
Cell: a = 5.290 Å, c = 3.669 Å
Yb ×2 at 0.5000 0.5000 0.0000; neighbours 6 F at 2.31–2.33 Å
F ×4 at 0.8083 0.8083 0.0000; neighbours 3 Yb at 2.31–2.33 Å
Volume 51.3 Å³ per formula unit, formation energy -273 kcal/mol

---

## Average voltages against Na, lowest structures at 0 K (±0.13 V)

composition without Na  step                Na per unit of it  voltage against Na metal (V)
TiF6                    Na2TiF6 to Na3TiF6  2 to 3             2.39
VF3                     VF3 to NaVF3        0 to 1             2.26
VF4                     VF4 to NaVF4        0 to 1             4.60

---

## KF with fluorides of the lanthanides (±6 kJ/mol)

- Nd: reaction NdF3 + 2 KF ⟶ K2NdF5, energy per formula unit of product -17 kJ/mol
- Sm: reaction SmF3 + 2 KF ⟶ K2SmF5, energy per formula unit of product -29 kJ/mol
- Eu: reaction EuF3 + 2 KF ⟶ K2EuF5, energy per formula unit of product -28 kJ/mol
- Tb: reaction TbF3 + 2 KF ⟶ K2TbF5, energy per formula unit of product -39 kJ/mol
- Dy: reaction DyF3 + 2 KF ⟶ K2DyF5, energy per formula unit of product -48 kJ/mol
- Ho: reaction HoF3 + 2 KF ⟶ K2HoF5, energy per formula unit of product -51 kJ/mol
- Er: reaction ErF3 + 2 KF ⟶ K2ErF5, energy per formula unit of product -53 kJ/mol
- Yb: reaction YbF3 + 2 KF ⟶ K2YbF5, energy per formula unit of product -57 kJ/mol
- Lu: reaction LuF3 + 2 KF ⟶ K2LuF5, energy per formula unit of product -72 kJ/mol

---

## Lowest-energy products of mixtures of solids, 0 K

MnF4 + SmF3: no products of lower energy found

BiF3 + MoF6: no products of lower energy found

---

## Formation energy in kJ/mol of A2XF4, I4/mmm (±3 kJ/mol per atom)

| A \ X | Mn | Co | Ni | Cu | Zn |
| --- | --- | --- | --- | --- | --- |
| K | -2043 | -1865 | -1858 | -1728 | -1964 |
| Rb | -2044 | -1857 | -1846 | -1722 | -1956 |
| Cs | -2046 |  |  | -1720 |  |